# Crystal structures (computed, ±3 kJ/mol per atom)

CaAl12O19
Space group P6_3mc (No. 186), 64 atoms in the conventional cell
Cell: a = 5.540 Å, c = 21.797 Å
Ca ×2 at 0.6667 0.3333 0.2466
Al ×2 at 0.3333 0.6667 0.1914
Al ×2 at 0.6667 0.3333 0.8092
Al ×2 at 0.3333 0.6667 0.0283
Al ×2 at 0.6667 0.3333 0.9719
Al ×2 at 0.0000 0.0000 0.0002
Al ×6 at 0.6618 0.8309 0.8912
Al ×6 at 0.3354 0.1677 0.1095
Al ×2 at 0.0000 0.0000 0.2582
O ×6 at 0.9932 0.4966 0.1496
O ×6 at 0.0063 0.5031 0.8511
O ×2 at 0.0000 0.0000 0.1482
O ×2 at 0.0000 0.0000 0.8495
O ×6 at 0.6891 0.8446 0.0518
O ×6 at 0.3093 0.1547 0.9475
O ×2 at 0.6667 0.3333 0.0546
O ×2 at 0.3333 0.6667 0.9455
O ×6 at 0.6376 0.8188 0.2508
Volume 289.7 Å³ per formula unit, formation energy -10762 kJ/mol

---

Li2Ge3O8
Space group C2/c (No. 15), 52 atoms in the conventional cell
Cell: a = 10.562 Å, b = 11.908 Å, c = 4.721 Å, β = 111.20 °
Li ×4 at 0.0000 0.5492 0.7500
Li ×4 at 0.0000 0.8519 0.7500
Ge ×8 at 0.2920 0.5802 0.6120
Ge ×4 at 0.0000 0.2979 0.7500
O ×8 at 0.9409 0.3013 0.0990
O ×8 at 0.6554 0.4506 0.0005
O ×8 at 0.1175 0.5826 0.4292
O ×8 at 0.1221 0.8096 0.4631
Volume 138.4 Å³ per formula unit, formation energy -2341 kJ/mol

* * *

# Crystal structures (±0.05 eV/atom)

### ErCrB4
Space group Pbam (No. 55), 24 atoms in the conventional cell
Cell: a = 5.888 Å, b = 11.383 Å, c = 3.411 Å
Er ×4 at 0.6248 0.6507 0.0000; neighbours 14 B at 2.58–2.72 Å, 4 Cr at 3.02–3.06 Å, 5 Er at 3.41–3.73 Å
Cr ×4 at 0.6236 0.9194 0.0000; neighbours 10 B at 2.24–2.30 Å, 3 Cr at 2.34–3.41 Å, 4 Er at 3.02–3.06 Å
B ×4 at 0.9753 0.6924 0.5000; neighbours 3 B at 1.73–1.81 Å, 2 Cr at 2.30 Å, 4 Er at 2.62–2.72 Å
B ×4 at 0.7826 0.8155 0.5000; neighbours 3 B at 1.80–1.81 Å, 2 Cr at 2.28 Å, 4 Er at 2.67–2.70 Å
B ×4 at 0.8638 0.9677 0.5000; neighbours 3 B at 1.73–1.80 Å, 2 Cr at 2.28 Å, 4 Er at 2.66–2.69 Å
B ×4 at 0.8859 0.5472 0.5000; neighbours 3 B at 1.72 Å, 4 Cr at 2.24 Å, 2 Er at 2.58 Å
Volume 57.2 Å³ per formula unit, formation energy -0.718 eV/atom

### BaCaPrSbO6
Space group F-43m (No. 216), 40 atoms in the conventional cell
Cell: a = 8.264 Å
Ba ×4 at 0.0000 0.0000 0.5000; neighbours 12 O at 2.92 Å
Ca ×4 at 0.7500 0.2500 0.2500; neighbours 6 O at 2.18 Å
Pr ×4 at 0.0000 0.0000 0.0000; neighbours 12 O at 2.92 Å
Sb ×4 at 0.2500 0.7500 0.7500; neighbours 6 O at 1.95 Å
O ×24 at 0.5142 0.2500 0.7500; neighbours 1 Sb at 1.95 Å, 1 Ca at 2.18 Å, 2 Ba at 2.92 Å, 2 Pr at 2.92 Å
Volume 141.1 Å³ per formula unit, formation energy -2.816 eV/atom

### Ba2TbPrO6
Space group Pn-3 (No. 201), 40 atoms in the conventional cell, origin choice 2
Cell: a = 8.651 Å
Ba ×2 at 0.2500 0.2500 0.2500; neighbours 12 O at 3.06 Å
Ba ×6 at 0.7500 0.7500 0.2500; neighbours 12 O at 2.77–3.35 Å
Tb ×4 at 0.0000 0.0000 0.0000; neighbours 6 O at 2.16 Å
Pr ×4 at 0.5000 0.5000 0.5000; neighbours 6 O at 2.20 Å
O ×24 at 0.9777 0.0250 0.2475; neighbours 1 Tb at 2.16 Å, 1 Pr at 2.20 Å, 4 Ba at 2.77–3.35 Å
Volume 161.9 Å³ per formula unit, formation energy -3.274 eV/atom